# Crystal structures (computed, from a machine-learned potential, ±3 kJ/mol per atom)

As2Te4S5O2F12
Space group P2_1/c (No. 14), 100 atoms in the conventional cell
Cell: a = 10.196 Å, b = 15.311 Å, c = 13.146 Å, β = 105.40 °
Te ×4 at 0.2275 0.4074 0.7476
Te ×4 at 0.5839 0.0069 0.8414
Te ×4 at 0.0997 0.6334 0.6224
Te ×4 at 0.3182 0.6119 0.8989
As ×4 at 0.7427 0.3676 0.8035
As ×4 at 0.6918 0.8092 0.0596
S ×4 at 0.7550 0.0768 0.9751
S ×4 at 0.3209 0.0417 0.4228
S ×4 at 0.0318 0.4892 0.6643
S ×4 at 0.1024 0.1407 0.6082
S ×4 at 0.4888 0.8958 0.3018
O ×4 at 0.0726 0.2294 0.6298
O ×4 at 0.9947 0.0782 0.5949
F ×4 at 0.7253 0.0516 0.2100
F ×4 at 0.6235 0.7612 0.1517
F ×4 at 0.2431 0.7872 0.6008
F ×4 at 0.5722 0.8925 0.0409
F ×4 at 0.9142 0.1406 0.3160
F ×4 at 0.5863 0.7501 0.4607
F ×4 at 0.2005 0.3703 0.3430
F ×4 at 0.2302 0.5547 0.0989
F ×4 at 0.2884 0.7891 0.7938
F ×4 at 0.5688 0.3733 0.7920
F ×4 at 0.8141 0.7713 0.5775
F ×4 at 0.2406 0.1404 0.0335
Volume 494.7 Å³ per formula unit, formation energy -3500 kJ/mol

V3O2F6
Space group P-1 (No. 2), 22 atoms in the conventional cell
Cell: a = 5.036 Å, b = 7.136 Å, c = 7.402 Å, α = 102.04 °, β = 92.30 °, γ = 90.61 °
V ×2 at 0.7045 0.3347 0.1779
V ×2 at 0.2580 0.6684 0.3156
V ×2 at 0.2242 0.1606 0.3216
O ×2 at 0.1344 0.9415 0.3275
O ×2 at 0.4010 0.4249 0.3043
F ×2 at 0.3967 0.6771 0.0717
F ×2 at 0.0293 0.1938 0.1045
F ×2 at 0.9214 0.5731 0.2025
F ×2 at 0.5363 0.0878 0.1886
F ×2 at 0.5770 0.7934 0.4425
F ×2 at 0.9044 0.3105 0.4276
Volume 130.0 Å³ per formula unit, formation energy -3085 kJ/mol

MgFe2S4
Space group Fd-3m (No. 227), 56 atoms in the conventional cell, origin choice 2
Cell: a = 9.865 Å
Mg ×8 at 0.3750 0.8750 0.3750
Fe ×16 at 0.0000 0.5000 0.0000
S ×32 at 0.2346 0.7346 0.2346
Volume 120.0 Å³ per formula unit, formation energy -461 kJ/mol